Crystal structures (calculated, machine-learned potential, ±0.05 eV/atom)

BaHfN2
Space group P4/nmm (No. 129), 8 atoms in the conventional cell, origin choice 2
Cell: a = 4.123 Å, c = 8.370 Å
Ba ×2 at 0.2500 0.2500 0.1528; neighbours 9 N at 2.76–3.56 Å
Hf ×2 at 0.7500 0.7500 0.4138; neighbours 5 N at 1.98–2.18 Å
N ×2 at 0.2500 0.2500 0.8232; neighbours 1 Hf at 1.98 Å, 5 Ba at 2.76–2.92 Å
N ×2 at 0.2500 0.7500 0.5000; neighbours 4 Hf at 2.18 Å, 4 Ba at 3.56 Å
Volume 71.2 Å³ per formula unit, formation energy −1.479 eV/atom
Same arrangement of atoms: BaSnN2, BaZrN2, SrIrN2, SrTiN2

---

Ba5Hf2N6
Space group C2/c (No. 15), 52 atoms in the conventional cell
Cell: a = 11.361 Å, b = 7.382 Å, c = 14.431 Å, β = 102.05 °
Ba ×8 at 0.5352 0.2362 0.5039; neighbours 6 N at 2.71–3.61 Å
Ba ×8 at 0.1539 0.8748 0.2196; neighbours 5 N at 2.68–2.96 Å
Ba ×4 at 0.5000 0.8592 0.2500; neighbours 6 N at 2.78–3.20 Å
Hf ×8 at 0.7761 0.1010 0.0691; neighbours 4 N at 2.04–2.09 Å
N ×8 at 0.9466 0.0068 0.1193; neighbours 1 Hf at 2.04 Å, 5 Ba at 2.68–3.20 Å
N ×8 at 0.6489 0.0242 0.1444; neighbours 1 Hf at 2.06 Å, 5 Ba at 2.78–3.09 Å
N ×8 at 0.2924 0.8810 0.0769; neighbours 2 Hf at 2.08–2.09 Å, 4 Ba at 2.84–3.61 Å
Volume 295.9 Å³ per formula unit, formation energy −1.029 eV/atom

---

BaSrHfNbO6
Space group F-43m (No. 216), 40 atoms in the conventional cell
Cell: a = 8.185 Å
Ba ×4 at 0.7500 0.2500 0.7500; neighbours 12 O at 2.89 Å
Sr ×4 at 0.7500 0.2500 0.2500; neighbours 12 O at 2.89 Å
Hf ×4 at 0.5000 0.5000 0.5000; neighbours 6 O at 2.07 Å
Nb ×4 at 0.0000 0.0000 0.0000; neighbours 6 O at 2.02 Å
O ×24 at 0.7530 0.0000 0.0000; neighbours 1 Nb at 2.02 Å, 1 Hf at 2.07 Å, 2 Sr at 2.89 Å, 2 Ba at 2.89 Å
Volume 137.1 Å³ per formula unit, formation energy −3.371 eV/atom
Same arrangement of atoms: KBaCeMnO6, CaEuFeNbO6, CaDyMnSnO6, SrEuFeHfO6

---

BaNdHf4O12
Space group P1 (No. 1), 18 atoms in the conventional cell
Cell: a = 5.823 Å, b = 5.888 Å, c = 7.899 Å, α = 87.34 °, β = 88.13 °, γ = 89.88 °
Ba ×1 at 0.5064 0.4764 0.9894; neighbours 11 O at 2.61–3.19 Å
Nd ×1 at 0.9963 0.0418 0.5289; neighbours 9 O at 2.33–2.78 Å
Hf ×1 at 0.0237 0.5197 0.7473; neighbours 6 O at 1.99–2.19 Å
Hf ×1 at 0.9820 0.5338 0.2593; neighbours 6 O at 1.97–2.27 Å
Hf ×1 at 0.4923 0.9614 0.2543; neighbours 6 O at 1.97–2.25 Å
Hf ×1 at 0.4934 0.9950 0.7434; neighbours 6 O at 2.00–2.19 Å
O ×1 at 0.2471 0.2418 0.7187; neighbours 2 Hf at 2.05–2.10 Å, 1 Nd at 2.47 Å, 1 Ba at 3.04 Å
O ×1 at 0.7769 0.7726 0.7385; neighbours 2 Hf at 2.07–2.11 Å, 1 Nd at 2.55 Å, 1 Ba at 2.99 Å
O ×1 at 0.6827 0.6858 0.2386; neighbours 2 Hf at 1.97 Å, 1 Ba at 2.61 Å
O ×1 at 0.2630 0.2677 0.2762; neighbours 2 Hf at 2.25 Å, 1 Nd at 2.78 Å, 1 Ba at 2.86 Å
O ×1 at 0.7630 0.2525 0.7579; neighbours 2 Hf at 2.19 Å, 1 Nd at 2.59 Å, 1 Ba at 2.71 Å
O ×1 at 0.2564 0.7635 0.6971; neighbours 2 Hf at 1.99 Å, 1 Nd at 2.58 Å, 1 Ba at 3.19 Å
O ×1 at 0.1830 0.8021 0.3081; neighbours 2 Hf at 2.03–2.06 Å, 1 Nd at 2.51 Å
O ×1 at 0.7860 0.2031 0.2414; neighbours 2 Hf at 2.22–2.27 Å, 1 Nd at 2.74 Å, 1 Ba at 3.02 Å
O ×1 at 0.0345 0.4907 0.0071; neighbours 2 Hf at 2.03–2.05 Å, 2 Ba at 2.75–3.08 Å
O ×1 at 0.9422 0.4340 0.5072; neighbours 2 Hf at 2.02–2.06 Å, 1 Nd at 2.33 Å
O ×1 at 0.4840 0.0093 0.9997; neighbours 2 Hf at 2.02 Å, 2 Ba at 2.75–3.14 Å
O ×1 at 0.5901 0.0460 0.4868; neighbours 2 Hf at 2.02–2.09 Å, 1 Nd at 2.40 Å
Volume 270.4 Å³ per formula unit, formation energy −3.159 eV/atom

---

Ba3Hf2O7
Space group I4/mmm (No. 139), 24 atoms in the conventional cell
Cell: a = 4.160 Å, c = 21.715 Å
Ba ×2 at 0.0000 0.0000 0.5000; neighbours 12 O at 2.94 Å
Ba ×4 at 0.0000 0.0000 0.6861; neighbours 9 O at 2.63–2.94 Å
Hf ×4 at 0.0000 0.0000 0.9031; neighbours 6 O at 2.08–2.10 Å
O ×2 at 0.5000 0.5000 0.5000; neighbours 2 Hf at 2.10 Å, 4 Ba at 2.94 Å
O ×8 at 0.0000 0.5000 0.5958; neighbours 2 Hf at 2.08 Å, 4 Ba at 2.86–2.94 Å
O ×4 at 0.0000 0.0000 0.8073; neighbours 1 Hf at 2.08 Å, 5 Ba at 2.63–2.94 Å
Volume 187.9 Å³ per formula unit, formation energy −3.610 eV/atom
Same arrangement of atoms: Sr3Zr2O7, Sr3Mo2O7, Sr3Mn2O7, K3Cu2F7

---

Ba4HfO6
Space group R-3c (No. 167), 66 atoms in the conventional cell
Cell: a = 10.335 Å, c = 12.842 Å
Ba ×18 at 0.0278 0.3333 0.0833; neighbours 8 O at 2.80–2.95 Å
Ba ×6 at 0.3333 0.6667 0.9167; neighbours 6 O at 2.62 Å
Hf ×6 at 0.3333 0.6667 0.1667; neighbours 6 O at 2.12 Å
O ×36 at 0.8205 0.3103 0.2372; neighbours 1 Hf at 2.12 Å, 5 Ba at 2.62–2.95 Å
Volume 198.0 Å³ per formula unit, formation energy −3.212 eV/atom
Same arrangement of atoms: Ba4PdO6, Rb4CdBr6, Sr4PdO6, K4MnBr6

---

Crystal structure (±0.03 eV per atom)

BaSmHf4O12
Space group P1 (No. 1), 18 atoms in the conventional cell
Cell: a = 5.772 Å, b = 5.904 Å, c = 7.926 Å, α = 89.52 °, β = 88.19 °, γ = 88.54 °
Ba ×1 at 0.5150 0.4605 0.0084
Sm ×1 at 0.9998 0.0659 0.4939
Hf ×1 at 0.4885 0.9696 0.2562
Hf ×1 at 0.4768 0.9999 0.7393
Hf ×1 at 0.0347 0.5239 0.7450
Hf ×1 at 0.0048 0.5263 0.2580
O ×1 at 0.7044 0.6990 0.2348
O ×1 at 0.2517 0.2523 0.2844
O ×1 at 0.2796 0.2803 0.7138
O ×1 at 0.7135 0.7174 0.7649
O ×1 at 0.7792 0.2152 0.2416
O ×1 at 0.1984 0.7922 0.3100
O ×1 at 0.2003 0.8119 0.6890
O ×1 at 0.7877 0.2264 0.7589
O ×1 at 0.4945 0.9912 0.9945
O ×1 at 0.6088 0.0035 0.4974
O ×1 at 0.0407 0.5115 0.9996
O ×1 at 0.9231 0.4515 0.5102
Volume 269.9 Å³ per formula unit, formation energy −56.76 eV per formula unit